Relaxed crystal structures (calculated, from a machine-learned potential, ±1.2 kcal/mol per atom)

Mg3Bi
Space group P6_3/mmc (No. 194), 8 atoms in the conventional cell
Cell: a = 6.379 Å, c = 5.435 Å
Mg ×6 at 0.8370 0.1630 0.2500
Bi ×2 at 0.3333 0.6667 0.2500
Volume 95.8 Å³ per formula unit, formation energy -9 kcal/mol

MgBi
Space group Amm2 (No. 38), 12 atoms in the conventional cell
Cell: a = 5.406 Å, b = 3.437 Å, c = 17.498 Å
Mg ×2 at 0.0000 0.0000 0.6616
Mg ×2 at 0.5000 0.0000 0.5611
Mg ×2 at 0.5000 0.5000 0.7169
Bi ×2 at 0.0000 0.5000 0.5168
Bi ×2 at 0.0000 0.5000 0.8018
Bi ×2 at 0.5000 0.0000 0.9081
Volume 54.2 Å³ per formula unit, formation energy -3 kcal/mol

MgBi
Space group Amm2 (No. 38), 12 atoms in the conventional cell
Cell: a = 4.708 Å, b = 9.995 Å, c = 7.156 Å
Mg ×4 at 0.5000 0.7342 0.3570
Mg ×2 at 0.0000 0.0000 0.9466
Bi ×2 at 0.5000 0.0000 0.1587
Bi ×4 at 0.0000 0.8489 0.5904
Volume 56.1 Å³ per formula unit, formation energy -9 kcal/mol